## Crystal structures (calculated, from a machine-learned potential, ±0.7 kcal/mol per atom)

### Li4Cr3Ti3V2O16
Space group Cm (No. 8), 56 atoms in the conventional cell
Cell: a = 10.047 Å, b = 5.820 Å, c = 9.390 Å, β = 90.60 °
Li ×2 at 0.6679 0.0000 0.8926; neighbours 4 O at 1.90–1.99 Å
Li ×2 at 0.9932 0.0000 0.9920; neighbours 4 O at 1.75–1.99 Å
Li ×2 at 0.0016 0.0000 0.4983; neighbours 4 O at 1.73–1.96 Å
Li ×2 at 0.3330 0.0000 0.3975; neighbours 4 O at 1.92–1.96 Å
Ti ×4 at 0.5831 0.7521 0.2157; neighbours 6 O at 1.93–1.97 Å, 1 Ti at 2.89 Å
Ti ×2 at 0.1739 0.0000 0.7181; neighbours 6 O at 1.92–2.05 Å
V ×2 at 0.6752 0.0000 0.4939; neighbours 6 O at 1.78–2.11 Å
V ×2 at 0.3377 0.0000 0.9857; neighbours 6 O at 2.00–2.12 Å
Cr ×2 at 0.8278 0.0000 0.2143; neighbours 6 O at 1.94–2.00 Å
Cr ×4 at 0.4194 0.7611 0.7127; neighbours 6 O at 1.93–2.10 Å
O ×4 at 0.5847 0.7503 0.5959; neighbours 1 Li at 1.91 Å, 1 V at 1.97 Å, 1 Cr at 2.00 Å, 1 Ti at 2.05 Å
O ×2 at 0.5197 0.0000 0.3406; neighbours 1 Li at 1.96 Å, 2 Ti at 1.97 Å, 1 V at 2.11 Å
O ×2 at 0.6598 0.0000 0.1042; neighbours 2 Ti at 1.95 Å, 1 Cr at 1.97 Å, 1 Li at 1.99 Å
O ×2 at 0.9984 0.0000 0.3138; neighbours 1 Li at 1.73 Å, 2 Ti at 1.93 Å, 1 Cr at 1.94 Å
O ×2 at 0.0026 0.0000 0.8062; neighbours 1 Li at 1.75 Å, 1 Ti at 1.92 Å, 2 Cr at 1.94 Å
O ×4 at 0.7372 0.7786 0.3420; neighbours 1 Ti at 1.95 Å, 1 Li at 1.95 Å, 1 Cr at 1.99 Å, 1 V at 2.03 Å
O ×2 at 0.1609 0.0000 0.1065; neighbours 2 Ti at 1.96 Å, 1 Li at 1.99 Å, 1 V at 2.12 Å
O ×2 at 0.8280 0.0000 0.5917; neighbours 1 V at 1.78 Å, 1 Li at 1.96 Å, 2 Cr at 2.10 Å
O ×4 at 0.2606 0.7799 0.8391; neighbours 1 Ti at 1.92 Å, 1 Li at 1.95 Å, 1 Cr at 2.00 Å, 1 V at 2.03 Å
O ×2 at 0.3299 0.0000 0.6017; neighbours 1 Li at 1.92 Å, 1 Ti at 1.92 Å, 2 Cr at 1.95 Å
O ×4 at 0.4180 0.7461 0.1015; neighbours 1 Li at 1.92 Å, 1 Ti at 1.97 Å, 1 V at 2.00 Å, 1 Cr at 2.00 Å
O ×2 at 0.4856 0.0000 0.8368; neighbours 1 Li at 1.90 Å, 2 Cr at 1.93 Å, 1 V at 2.05 Å
Volume 274.5 Å³ per formula unit, formation energy -1744 kcal/mol

---

### Ca3Fe4V6O24
Space group P-1 (No. 2), 37 atoms in the conventional cell
Cell: a = 6.745 Å, b = 8.505 Å, c = 9.924 Å, α = 106.30 °, β = 105.83 °, γ = 104.98 °
Ca ×1 at 0.0000 0.5000 0.5000; neighbours 6 O at 2.32–2.35 Å
Ca ×2 at 0.2997 0.3153 0.7971; neighbours 5 O at 2.22–2.34 Å
V ×2 at 0.7961 0.3418 0.7419; neighbours 4 O at 1.67–1.75 Å
V ×2 at 0.8838 0.9038 0.6642; neighbours 4 O at 1.63–1.77 Å
V ×2 at 0.3946 0.7504 0.8664; neighbours 4 O at 1.69–1.76 Å
Fe ×2 at 0.3748 0.9564 0.6018; neighbours 6 O at 1.89–2.04 Å
Fe ×2 at 0.0467 0.2038 0.0238; neighbours 6 O at 1.95–2.12 Å
O ×2 at 0.8290 0.6954 0.5764; neighbours 1 V at 1.63 Å, 1 Ca at 2.33 Å
O ×2 at 0.2369 0.5416 0.7409; neighbours 1 V at 1.70 Å, 2 Ca at 2.26–2.35 Å
O ×2 at 0.7988 0.2825 0.5593; neighbours 1 V at 1.75 Å, 1 Fe at 2.00 Å, 1 Ca at 2.32 Å
O ×2 at 0.6631 0.9594 0.5734; neighbours 1 V at 1.77 Å, 2 Fe at 2.03 Å
O ×2 at 0.6393 0.7422 0.9813; neighbours 1 V at 1.76 Å, 1 Fe at 2.07 Å, 1 Ca at 2.34 Å
O ×2 at 0.4536 0.7838 0.2686; neighbours 1 V at 1.70 Å, 1 Fe at 2.04 Å, 1 Ca at 2.22 Å
O ×2 at 0.1240 0.0173 0.6489; neighbours 1 V at 1.73 Å, 1 Fe at 2.02 Å, 1 Ca at 2.32 Å
O ×2 at 0.0757 0.0522 0.1440; neighbours 1 V at 1.76 Å, 2 Fe at 2.00–2.12 Å
O ×2 at 0.5664 0.1290 0.2409; neighbours 1 V at 1.70 Å, 1 Fe at 1.89 Å
O ×2 at 0.1753 0.4470 0.1846; neighbours 1 V at 1.67 Å, 1 Fe at 2.01 Å
O ×2 at 0.9941 0.2917 0.8569; neighbours 1 V at 1.73 Å, 1 Fe at 1.98 Å, 1 Ca at 2.27 Å
O ×2 at 0.2440 0.8146 0.9672; neighbours 1 V at 1.69 Å, 1 Fe at 1.95 Å
Volume 489.9 Å³ per formula unit, formation energy -2058 kcal/mol

---

## Crystal structure (±3 kJ/mol per atom)

### MgBi2O4
Space group P1 (No. 1), 42 atoms in the conventional cell
Cell: a = 6.788 Å, b = 7.230 Å, c = 15.835 Å, α = 84.86 °, β = 85.53 °, γ = 62.55 °
Mg ×1 at 0.6231 0.6707 0.0461
Mg ×1 at 0.3996 0.2374 0.3370
Mg ×1 at 0.2331 0.5976 0.2043
Mg ×1 at 0.6556 0.7566 0.6655
Mg ×1 at 0.5025 0.0414 0.5152
Mg ×1 at 0.8414 0.3773 0.7803
Bi ×1 at 0.6906 0.2043 0.1620
Bi ×1 at 0.9731 0.0224 0.3659
Bi ×1 at 0.0528 0.8462 0.0209
Bi ×1 at 0.2062 0.1601 0.1749
Bi ×1 at 0.0281 0.4627 0.5167
Bi ×1 at 0.2989 0.3582 0.7189
Bi ×1 at 0.4924 0.5627 0.4856
Bi ×1 at 0.3367 0.8271 0.8339
Bi ×1 at 0.7497 0.6731 0.2700
Bi ×1 at 0.7761 0.9316 0.8302
Bi ×1 at 0.9970 0.0081 0.6090
Bi ×1 at 0.2847 0.2830 0.9504
O ×1 at 0.8403 0.7606 0.0898
O ×1 at 0.9803 0.8001 0.2785
O ×1 at 0.3086 0.7492 0.1052
O ×1 at 0.7986 0.3823 0.0840
O ×1 at 0.2280 0.2269 0.4403
O ×1 at 0.4637 0.0083 0.2595
O ×1 at 0.2741 0.2417 0.6046
O ×1 at 0.1094 0.3998 0.2554
O ×1 at 0.6602 0.1000 0.4117
O ×1 at 0.3794 0.3065 0.1059
O ×1 at 0.1439 0.8084 0.4595
O ×1 at 0.5185 0.4115 0.2576
O ×1 at 0.5421 0.5951 0.7578
O ×1 at 0.8254 0.3143 0.5526
O ×1 at 0.5026 0.7675 0.5621
O ×1 at 0.9559 0.5557 0.7049
O ×1 at 0.5459 0.8023 0.9286
O ×1 at 0.7185 0.6156 0.4018
O ×1 at 0.5106 0.9806 0.7560
O ×1 at 0.7399 0.9527 0.5965
O ×1 at 0.2057 0.5992 0.9364
O ×1 at 0.5934 0.2123 0.8895
O ×1 at 0.8755 0.1147 0.7389
O ×1 at 0.1348 0.2797 0.8358
Volume 114.4 Å³ per formula unit, formation energy -1068 kJ/mol